Crystal structures (calculated, ±5 kJ/mol per atom)

Cs2RbYCl6
Space group Fm-3m (No. 225), 40 atoms in the conventional cell
Cell: a = 11.281 Å
Cs ×8 at 0.7500 0.7500 0.7500; neighbours 12 Cl at 3.99 Å
Rb ×4 at 0.0000 0.0000 0.5000; neighbours 6 Cl at 3.04 Å
Y ×4 at 0.5000 0.5000 0.0000; neighbours 6 Cl at 2.61 Å
Cl ×24 at 0.2310 0.0000 0.0000; neighbours 1 Y at 2.61 Å, 1 Rb at 3.04 Å, 4 Cs at 3.99 Å
Volume 358.9 Å³ per formula unit, formation energy -2396 kJ/mol

La2MnSb4
Space group P-4m2 (No. 115), 7 atoms in the conventional cell
Cell: a = 4.359 Å, c = 10.612 Å
La ×2 at 0.0000 0.5000 0.2430; neighbours 8 Sb at 3.28–3.38 Å, 2 Mn at 3.49 Å, 4 La at 4.36 Å
Mn ×1 at 0.0000 0.0000 0.5000; neighbours 4 Sb at 2.71 Å, 4 La at 3.49 Å
Sb ×2 at 0.0000 0.5000 0.6518; neighbours 2 Mn at 2.71 Å, 4 La at 3.28 Å
Sb ×1 at 0.0000 0.0000 0.0000; neighbours 4 Sb at 3.08 Å, 4 La at 3.38 Å
Sb ×1 at 0.5000 0.5000 0.0000; neighbours 4 Sb at 3.08 Å, 4 La at 3.38 Å
Volume 201.7 Å³ per formula unit, formation energy -602 kJ/mol

MgEu2Si2O7
Space group P-42_1m (No. 113), 24 atoms in the conventional cell
Cell: a = 7.986 Å, c = 5.135 Å
Eu ×4 at 0.3350 0.8350 0.9921; neighbours 8 O at 2.55–2.77 Å
Mg ×2 at 0.0000 0.0000 0.5000; neighbours 4 O at 1.93 Å
Si ×4 at 0.1388 0.6388 0.5551; neighbours 4 O at 1.60–1.66 Å
O ×2 at 0.0000 0.5000 0.6610; neighbours 2 Si at 1.66 Å, 2 Eu at 2.58 Å
O ×8 at 0.0791 0.8100 0.6981; neighbours 1 Si at 1.62 Å, 1 Mg at 1.93 Å, 2 Eu at 2.55–2.77 Å
O ×4 at 0.3598 0.1402 0.7568; neighbours 1 Si at 1.60 Å, 3 Eu at 2.55–2.73 Å
Volume 163.7 Å³ per formula unit, formation energy -3895 kJ/mol

W2P3O12
Space group P1 (No. 1), 34 atoms in the conventional cell
Cell: a = 8.576 Å, b = 8.596 Å, c = 8.824 Å, α = 90.22 °, β = 118.90 °, γ = 119.81 °
P ×1 at 0.7834 0.5359 0.7540; neighbours 4 O at 1.50–1.55 Å
P ×1 at 0.2161 0.2502 0.7524; neighbours 4 O at 1.50–1.56 Å
P ×1 at 0.4999 0.9671 0.7475; neighbours 4 O at 1.52 Å
P ×1 at 0.4995 0.0312 0.2495; neighbours 4 O at 1.50–1.55 Å
P ×1 at 0.7866 0.7525 0.2487; neighbours 4 O at 1.52 Å
P ×1 at 0.2176 0.4634 0.2480; neighbours 4 O at 1.52 Å
W ×1 at 0.7200 0.8601 0.5760; neighbours 6 O at 1.88–1.98 Å
W ×1 at 0.2834 0.6412 0.9294; neighbours 6 O at 1.97–2.05 Å
W ×1 at 0.7157 0.3618 0.0705; neighbours 6 O at 1.97–2.05 Å
W ×1 at 0.2810 0.1379 0.4246; neighbours 6 O at 1.89–1.98 Å
O ×1 at 0.2321 0.4788 0.0823; neighbours 1 P at 1.53 Å, 1 W at 1.99 Å
O ×1 at 0.3289 0.8489 0.0923; neighbours 1 P at 1.50 Å, 1 W at 2.04 Å
O ×1 at 0.5932 0.7377 0.0875; neighbours 1 P at 1.52 Å, 1 W at 1.98 Å
O ×1 at 0.9709 0.5369 0.7757; neighbours 1 P at 1.52 Å, 1 W at 1.98 Å
O ×1 at 0.8082 0.7207 0.7164; neighbours 1 P at 1.55 Å, 1 W at 1.88 Å
O ×1 at 0.5756 0.3719 0.5856; neighbours 1 P at 1.52 Å, 1 W at 1.98 Å
O ×1 at 0.0081 0.0954 0.7335; neighbours 1 P at 1.53 Å, 1 W at 1.95 Å
O ×1 at 0.2374 0.4348 0.7626; neighbours 1 P at 1.50 Å, 1 W at 2.05 Å
O ×1 at 0.3514 0.8101 0.7877; neighbours 1 P at 1.52 Å, 1 W at 1.97 Å
O ×1 at 0.6276 0.9958 0.4254; neighbours 1 P at 1.55 Å, 1 W at 1.92 Å
O ×1 at 0.3754 0.0924 0.2863; neighbours 1 P at 1.55 Å, 1 W at 1.89 Å
O ×1 at 0.8095 0.8076 0.4263; neighbours 1 P at 1.52 Å, 1 W at 1.96 Å
O ×1 at 0.2048 0.1910 0.5785; neighbours 1 P at 1.56 Å, 1 W at 1.91 Å
O ×1 at 0.6438 0.9218 0.7327; neighbours 1 P at 1.52 Å, 1 W at 1.96 Å
O ×1 at 0.3561 0.9797 0.5653; neighbours 1 P at 1.53 Å, 1 W at 1.98 Å
O ×1 at 0.6606 0.1894 0.2242; neighbours 1 P at 1.50 Å, 1 W at 2.05 Å
O ×1 at 0.7645 0.5650 0.2302; neighbours 1 P at 1.53 Å, 1 W at 1.97 Å
O ×1 at 0.9875 0.9093 0.2595; neighbours 1 P at 1.52 Å, 1 W at 1.96 Å
O ×1 at 0.4221 0.6276 0.4203; neighbours 1 P at 1.52 Å, 1 W at 1.98 Å
O ×1 at 0.1854 0.2760 0.2722; neighbours 1 P at 1.53 Å, 1 W at 1.95 Å
O ×1 at 0.0254 0.4587 0.2181; neighbours 1 P at 1.52 Å, 1 W at 1.97 Å
O ×1 at 0.4016 0.2580 0.9178; neighbours 1 P at 1.52 Å, 1 W at 1.99 Å
O ×1 at 0.6502 0.1562 0.8982; neighbours 1 P at 1.52 Å, 1 W at 1.98 Å
O ×1 at 0.7762 0.5350 0.9210; neighbours 1 P at 1.50 Å, 1 W at 2.03 Å
Volume 234.0 Å³ per formula unit, formation energy -3699 kJ/mol